Crystal structures (computed, ±5 kJ/mol per atom)

### CaMn3P3O13
Space group P2_1/m (No. 11), 40 atoms in the conventional cell
Cell: a = 7.331 Å, b = 6.181 Å, c = 10.225 Å, β = 98.72 °
Ca ×2 at 0.6631 0.2500 0.1951; neighbours 10 O at 2.33–3.15 Å
Mn ×2 at 0.3327 0.7500 0.2178; neighbours 6 O at 1.91–2.44 Å
Mn ×2 at 0.7666 0.7500 0.4247; neighbours 5 O at 1.88–2.07 Å
Mn ×2 at 0.0000 0.0000 0.0000; neighbours 6 O at 1.92–2.18 Å
P ×2 at 0.2244 0.7500 0.4922; neighbours 4 O at 1.51–1.56 Å
P ×2 at 0.7589 0.7500 0.7503; neighbours 4 O at 1.51–1.54 Å
P ×2 at 0.3244 0.2500 0.8970; neighbours 4 O at 1.50–1.55 Å
O ×2 at 0.3651 0.2500 0.7523; neighbours 1 P at 1.55 Å, 2 Mn at 1.92–2.19 Å, 2 Ca at 3.15 Å
O ×4 at 0.7526 0.0578 0.4079; neighbours 1 P at 1.56 Å, 1 Mn at 1.91 Å, 1 Ca at 2.48 Å
O ×2 at 0.8027 0.7500 0.6110; neighbours 1 P at 1.51 Å, 1 Mn at 1.88 Å
O ×4 at 0.2126 0.0456 0.9138; neighbours 1 P at 1.53 Å, 1 Mn at 1.92 Å, 1 Ca at 2.39 Å
O ×2 at 0.6150 0.2500 0.5876; neighbours 1 P at 1.53 Å, 1 Mn at 1.97 Å
O ×2 at 0.8854 0.2500 0.9101; neighbours 3 Mn at 1.91–1.92 Å
O ×2 at 0.0425 0.7500 0.4009; neighbours 1 P at 1.51 Å, 1 Mn at 2.07 Å
O ×4 at 0.6383 0.5565 0.7795; neighbours 1 P at 1.54 Å, 1 Mn at 1.91 Å, 1 Ca at 2.56 Å
O ×2 at 0.5126 0.2500 0.9777; neighbours 1 P at 1.50 Å, 1 Ca at 2.33 Å, 1 Mn at 2.44 Å
O ×2 at 0.0623 0.2500 0.1511; neighbours 1 P at 1.53 Å, 2 Mn at 2.18 Å, 1 Ca at 3.03 Å
Volume 229.0 Å³ per formula unit, formation energy -4894 kJ/mol

### TbRu4P12
Space group Im-3 (No. 204), 34 atoms in the conventional cell
Cell: a = 8.008 Å
Tb ×2 at 0.5000 0.5000 0.5000; neighbours 12 P at 3.08 Å, 8 Ru at 3.47 Å
P ×24 at 0.3574 0.8571 0.0000; neighbours 2 P at 2.28 Å, 2 Ru at 2.34 Å, 1 Tb at 3.08 Å
Ru ×8 at 0.2500 0.7500 0.7500; neighbours 6 P at 2.34 Å, 2 Tb at 3.47 Å
Volume 256.8 Å³ per formula unit, formation energy -1137 kJ/mol
Same arrangement of atoms: PrOs4P12, CeFe4As12, CePt4Ge12, CeOs4P12

### Cu5As2O10
Space group P-1 (No. 2), 17 atoms in the conventional cell
Cell: a = 5.124 Å, b = 6.220 Å, c = 6.261 Å, α = 100.23 °, β = 96.41 °, γ = 95.14 °
Cu ×1 at 0.0000 0.0000 0.5000; neighbours 4 O at 1.88–2.02 Å
Cu ×2 at 0.8603 0.3372 0.2777; neighbours 5 O at 1.89–2.46 Å
Cu ×2 at 0.2592 0.1232 0.0559; neighbours 5 O at 1.88–2.17 Å
As ×2 at 0.5907 0.3362 0.7279; neighbours 4 O at 1.67–1.70 Å
O ×2 at 0.0188 0.9421 0.7860; neighbours 4 Cu at 1.88–2.06 Å
O ×2 at 0.5807 0.1857 0.9293; neighbours 1 As at 1.70 Å, 3 Cu at 1.94–2.46 Å
O ×2 at 0.8009 0.5638 0.8322; neighbours 1 As at 1.68 Å, 2 Cu at 2.01 Å
O ×2 at 0.7045 0.1942 0.5083; neighbours 1 As at 1.69 Å, 2 Cu at 2.02 Å
O ×2 at 0.2826 0.3886 0.6529; neighbours 1 As at 1.67 Å, 1 Cu at 1.91 Å
Volume 193.9 Å³ per formula unit, formation energy -1830 kJ/mol